Reaction energies between solids at 0 K (computed, machine-learned potential)

2 Nd2O3 + 3 HfF4 = 4 NdF3 + 3 HfO2   -174 ± 10 kcal/mol
3 SrI2 + 2 GaCl3 = 3 SrCl2 + 2 GaI3   -51 ± 3 kcal/mol